Relaxed crystal structures (computed, ±1.2 kcal/mol per atom)

YHO2
Space group Pnma (No. 62), 16 atoms in the conventional cell
Cell: a = 10.888 Å, b = 3.510 Å, c = 5.013 Å
Y ×4 at 0.3551 0.7500 0.0968; neighbours 6 O at 2.20–2.38 Å
H ×4 at 0.0969 0.7500 0.1397; neighbours 1 O at 0.98 Å
O ×4 at 0.5663 0.7500 0.1757; neighbours 1 H at 0.98 Å, 3 Y at 2.33–2.38 Å
O ×4 at 0.8097 0.2500 0.1567; neighbours 3 Y at 2.20 Å
Volume 47.9 Å³ per formula unit, formation energy -270 kcal/mol

Sr2MgMnSbO6
Space group P-1 (No. 2), 11 atoms in the conventional cell
Cell: a = 5.367 Å, b = 5.974 Å, c = 6.052 Å, α = 112.15 °, β = 104.78 °, γ = 101.28 °
Sr ×2 at 0.1810 0.7410 0.4148; neighbours 6 O at 2.47–2.84 Å
Mg ×1 at 0.5000 0.0000 0.0000; neighbours 6 O at 2.04–2.18 Å
Mn ×1 at 0.5000 0.5000 0.0000; neighbours 2 O at 1.91 Å
Sb ×1 at 0.0000 0.0000 0.0000; neighbours 6 O at 1.97–2.04 Å
O ×2 at 0.1162 0.7104 0.8107; neighbours 1 Sb at 2.00 Å, 1 Mg at 2.11 Å, 2 Sr at 2.47–2.57 Å
O ×2 at 0.7764 0.8242 0.1500; neighbours 1 Mn at 1.91 Å, 1 Sb at 2.04 Å, 1 Mg at 2.18 Å, 2 Sr at 2.60–2.84 Å
O ×2 at 0.6595 0.9099 0.7182; neighbours 1 Sb at 1.97 Å, 1 Mg at 2.04 Å, 2 Sr at 2.48–2.58 Å
Volume 164.3 Å³ per formula unit, formation energy -587 kcal/mol

NClO6
Space group C2/c (No. 15), 32 atoms in the conventional cell
Cell: a = 9.009 Å, b = 6.946 Å, c = 7.213 Å, β = 114.30 °
N ×4 at 0.5000 0.3372 0.2500; neighbours 2 O at 1.11 Å
Cl ×4 at 0.5000 0.1769 0.7500; neighbours 4 O at 1.43 Å
O ×8 at 0.3653 0.6625 0.6992; neighbours 1 N at 1.11 Å
O ×8 at 0.4523 0.6995 0.3777; neighbours 1 Cl at 1.45 Å
O ×8 at 0.3654 0.9417 0.1263; neighbours 1 Cl at 1.43 Å
Volume 102.9 Å³ per formula unit, formation energy 2 kcal/mol

Ni5Ga3
Space group Cmmm (No. 65), 16 atoms in the conventional cell
Cell: a = 6.664 Å, b = 7.499 Å, c = 3.730 Å
Ga ×4 at 0.5000 0.2183 0.5000; neighbours 10 Ni at 2.46–2.59 Å, 2 Ga at 2.82 Å
Ga ×2 at 0.5000 0.5000 0.0000; neighbours 8 Ni at 2.39–2.51 Å, 4 Ga at 2.82 Å
Ni ×4 at 0.7761 0.0000 0.5000; neighbours 6 Ga at 2.39–2.59 Å, 7 Ni at 2.62–2.98 Å
Ni ×4 at 0.7500 0.2500 0.0000; neighbours 6 Ni at 2.51–2.65 Å, 6 Ga at 2.51 Å
Ni ×2 at 0.5000 0.0000 0.0000; neighbours 4 Ga at 2.48 Å, 8 Ni at 2.51–2.62 Å
Volume 93.2 Å³ per formula unit, formation energy -80 kcal/mol

Li3Fe8O3F13
Space group P1 (No. 1), 27 atoms in the conventional cell
Cell: a = 6.086 Å, b = 6.185 Å, c = 9.956 Å, α = 73.44 °, β = 72.73 °, γ = 60.86 °
Li ×1 at 0.9945 0.0002 0.9950; neighbours 1 O at 1.94 Å, 5 F at 1.98–2.04 Å
Li ×1 at 0.1849 0.2034 0.4274; neighbours 4 F at 1.84 Å
Li ×1 at 0.8160 0.7974 0.5804; neighbours 4 F at 1.84–1.92 Å
Fe ×1 at 0.9937 0.4919 0.9883; neighbours 3 O at 2.02–2.08 Å, 3 F at 2.17–2.35 Å
Fe ×1 at 0.5132 0.4984 0.9917; neighbours 3 O at 2.01–2.08 Å, 3 F at 2.23–2.41 Å
Fe ×1 at 0.7378 0.7431 0.2540; neighbours 5 F at 1.99–2.17 Å, 1 O at 2.15 Å
Fe ×1 at 0.7389 0.2441 0.2700; neighbours 5 F at 1.99–2.12 Å, 1 O at 2.10 Å
Fe ×1 at 0.2649 0.7478 0.2534; neighbours 5 F at 2.01–2.15 Å, 1 O at 2.16 Å
Fe ×1 at 0.7507 0.2524 0.7505; neighbours 2 O at 1.97–2.23 Å, 4 F at 1.99–2.21 Å
Fe ×1 at 0.2516 0.2493 0.7556; neighbours 4 F at 2.02–2.17 Å, 2 O at 2.09–2.15 Å
Fe ×1 at 0.2701 0.7415 0.7269; neighbours 5 F at 1.95–2.15 Å, 1 O at 2.11 Å
O ×1 at 0.6434 0.5850 0.1258; neighbours 5 Fe at 2.04–2.16 Å
O ×1 at 0.8845 0.3319 0.8779; neighbours 1 Li at 1.94 Å, 4 Fe at 1.97–2.09 Å
O ×1 at 0.3547 0.4087 0.8784; neighbours 5 Fe at 2.01–2.23 Å
F ×1 at 0.6653 0.0860 0.1355; neighbours 1 Li at 1.99 Å, 3 Fe at 2.01–2.41 Å
F ×1 at 0.1136 0.6572 0.1195; neighbours 1 Li at 2.02 Å, 4 Fe at 2.14–2.31 Å
F ×1 at 0.0931 0.1009 0.1386; neighbours 1 Li at 2.04 Å, 3 Fe at 2.06–2.35 Å
F ×1 at 0.8809 0.3965 0.3626; neighbours 1 Li at 1.84 Å, 2 Fe at 1.99–2.06 Å
F ×1 at 0.8814 0.8696 0.3758; neighbours 1 Li at 1.92 Å, 3 Fe at 2.10–2.16 Å
F ×1 at 0.3694 0.8980 0.3634; neighbours 1 Li at 1.85 Å, 2 Fe at 2.01–2.05 Å
F ×1 at 0.3700 0.3905 0.3605; neighbours 1 Li at 1.85 Å, 2 Fe at 1.99–2.03 Å
F ×1 at 0.6325 0.1113 0.6448; neighbours 1 Li at 1.90 Å, 2 Fe at 1.99–2.10 Å
F ×1 at 0.6261 0.6195 0.6262; neighbours 1 Li at 1.84 Å, 2 Fe at 1.95–2.13 Å
F ×1 at 0.1330 0.1147 0.6235; neighbours 1 Li at 1.85 Å, 3 Fe at 2.09–2.17 Å
F ×1 at 0.1327 0.5902 0.6303; neighbours 1 Li at 1.85 Å, 2 Fe at 2.02–2.06 Å
F ×1 at 0.9207 0.8638 0.8652; neighbours 1 Li at 1.98 Å, 3 Fe at 2.07–2.21 Å
F ×1 at 0.3457 0.8880 0.8707; neighbours 1 Li at 2.01 Å, 3 Fe at 2.08–2.23 Å
Volume 308.1 Å³ per formula unit, formation energy -1437 kcal/mol

Na3SrTa4O12
Space group Amm2 (No. 38), 40 atoms in the conventional cell
Cell: a = 7.850 Å, b = 7.794 Å, c = 7.879 Å
Na ×2 at 0.5000 0.0000 0.9919; neighbours 10 O at 2.45–2.95 Å
Na ×2 at 0.0000 0.0000 0.5026; neighbours 10 O at 2.59–2.97 Å
Na ×2 at 0.0000 0.0000 0.0060; neighbours 10 O at 2.46–2.94 Å
Sr ×2 at 0.5000 0.0000 0.4930; neighbours 12 O at 2.60–3.18 Å
Ta ×8 at 0.2466 0.7497 0.2496; neighbours 6 O at 1.96–2.01 Å
O ×4 at 0.2126 0.0000 0.7768; neighbours 2 Ta at 1.98 Å, 3 Na at 2.46–2.82 Å, 1 Sr at 3.18 Å
O ×8 at 0.7511 0.2179 0.4999; neighbours 2 Ta at 1.98 Å, 3 Na at 2.59–2.95 Å, 1 Sr at 2.60 Å
O ×4 at 0.7077 0.0000 0.2238; neighbours 2 Ta at 1.99 Å, 2 Na at 2.45–2.87 Å, 1 Sr at 2.68 Å
O ×4 at 0.5000 0.2117 0.7543; neighbours 2 Ta at 2.01 Å, 1 Na at 2.50 Å, 2 Sr at 2.64–2.93 Å
O ×4 at 0.0000 0.7917 0.2457; neighbours 2 Ta at 1.96 Å, 3 Na at 2.49–2.97 Å
Volume 241.1 Å³ per formula unit, formation energy -1375 kcal/mol